# Relaxed crystal structures (computed, ±0.05 eV/atom)

ZnCu3GaSe4
Space group P-43m (No. 215), 9 atoms in the conventional cell
Cell: a = 5.677 Å
Zn ×1 at 0.5000 0.5000 0.5000
Ga ×1 at 0.0000 0.0000 0.0000
Cu ×3 at 0.0000 0.5000 0.0000
Se ×4 at 0.2500 0.2500 0.2500
Volume 182.9 Å³ per formula unit, formation energy -0.329 eV/atom

LiMn5P3O13
Space group P2_1/m (No. 11), 44 atoms in the conventional cell
Cell: a = 8.656 Å, b = 6.380 Å, c = 9.656 Å, β = 93.73 °
Li ×2 at 0.8958 0.7500 0.4664
Mn ×4 at 0.6247 0.0010 0.7762
Mn ×2 at 0.3415 0.7500 0.9115
Mn ×2 at 0.2858 0.7500 0.5672
Mn ×2 at 0.0722 0.7500 0.1086
P ×2 at 0.9745 0.7500 0.7582
P ×2 at 0.6051 0.7500 0.4837
P ×2 at 0.6723 0.7500 0.0885
O ×4 at 0.8747 0.9498 0.7654
O ×4 at 0.7115 0.9372 0.4666
O ×4 at 0.6120 0.9480 0.1588
O ×2 at 0.6059 0.7500 0.9337
O ×2 at 0.0991 0.7500 0.8787
O ×2 at 0.5443 0.7500 0.6341
O ×2 at 0.0524 0.7500 0.6170
O ×2 at 0.4558 0.7500 0.3884
O ×2 at 0.3032 0.7500 0.1111
O ×2 at 0.8459 0.7500 0.0953
Volume 266.1 Å³ per formula unit, formation energy -2.432 eV/atom

Mn3Fe5O12
Space group P1 (No. 1), 40 atoms in the conventional cell
Cell: a = 7.534 Å, b = 7.808 Å, c = 8.631 Å, α = 66.55 °, β = 66.53 °, γ = 82.34 °
Mn ×1 at 0.2752 0.2610 0.4822
Mn ×1 at 0.9924 0.9917 0.0051
Mn ×1 at 0.5166 0.5098 0.6460
Mn ×1 at 0.2286 0.7418 0.8263
Mn ×1 at 0.9823 0.9803 0.6533
Mn ×1 at 0.2584 0.7447 0.4640
Fe ×1 at 0.9493 0.4775 0.6869
Fe ×1 at 0.5201 0.8839 0.8722
Fe ×1 at 0.2525 0.2545 0.8353
Fe ×1 at 0.7203 0.7132 0.1772
Fe ×1 at 0.4724 0.1142 0.1203
Fe ×1 at 0.0420 0.5227 0.2890
Fe ×1 at 0.4986 0.5002 0.0069
Fe ×1 at 0.7363 0.2466 0.5037
Fe ×1 at 0.7843 0.2729 0.1552
Fe ×1 at 0.7668 0.8223 0.4628
O ×1 at 0.1802 0.5406 0.4265
O ×1 at 0.2284 0.5688 0.0535
O ×1 at 0.9297 0.7674 0.2491
O ×1 at 0.8133 0.4523 0.2492
O ×1 at 0.5577 0.6937 0.0683
O ×1 at 0.2757 0.9787 0.9003
O ×1 at 0.2947 0.9297 0.2472
O ×1 at 0.0337 0.1892 0.0582
O ×1 at 0.5208 0.7217 0.7485
O ×1 at 0.2444 0.9201 0.5902
O ×1 at 0.5572 0.7097 0.4230
O ×1 at 0.0533 0.2247 0.4336
O ×1 at 0.4593 0.2920 0.5776
O ×1 at 0.7339 0.0753 0.3954
O ×1 at 0.9370 0.7600 0.5910
O ×1 at 0.7250 0.0506 0.7292
O ×1 at 0.4693 0.2828 0.2378
O ×1 at 0.9639 0.8166 0.9102
O ×1 at 0.7161 0.0101 0.0912
O ×1 at 0.2344 0.5456 0.7121
O ×1 at 0.4500 0.3154 0.9010
O ×1 at 0.0760 0.2293 0.7231
O ×1 at 0.7689 0.4298 0.9252
O ×1 at 0.7811 0.4585 0.5721
Volume 213.5 Å³ per formula unit, formation energy -1.704 eV/atom

TaIr3
Space group P6_3/mmc (No. 194), 8 atoms in the conventional cell
Cell: a = 5.518 Å, c = 4.434 Å
Ta ×2 at 0.6667 0.3333 0.2500
Ir ×6 at 0.3283 0.1641 0.7500
Volume 58.5 Å³ per formula unit, formation energy -0.707 eV/atom

Zr2ReRh
Space group Fm-3m (No. 225), 16 atoms in the conventional cell
Cell: a = 6.535 Å
Zr ×8 at 0.7500 0.2500 0.7500
Re ×4 at 0.0000 0.0000 0.5000
Rh ×4 at 0.5000 0.0000 0.5000
Volume 69.8 Å³ per formula unit, formation energy -0.561 eV/atom

Nb9Ni4Ge
Space group I4/mcm (No. 140), 56 atoms in the conventional cell
Cell: a = 13.110 Å, c = 5.039 Å
Nb ×4 at 0.0000 0.5000 0.2500
Nb ×16 at 0.7935 0.5688 0.5000
Nb ×16 at 0.0855 0.1638 0.0000
Ni ×8 at 0.2500 0.2500 0.7500
Ni ×8 at 0.1312 0.6312 0.5000
Ge ×4 at 0.0000 0.0000 0.7500
Volume 216.5 Å³ per formula unit, formation energy -0.246 eV/atom

HfMo2Se8Cl14O2
Space group P2_1/c (No. 14), 54 atoms in the conventional cell
Cell: a = 13.241 Å, b = 7.025 Å, c = 15.213 Å, β = 105.11 °
Hf ×2 at 0.5000 0.0000 0.5000
Mo ×4 at 0.0550 0.2043 0.0946
Se ×4 at 0.6518 0.8727 0.2189
Se ×4 at 0.2429 0.9998 0.8641
Se ×4 at 0.2098 0.7581 0.2679
Se ×4 at 0.3162 0.6301 0.1849
Cl ×4 at 0.3198 0.1084 0.4310
Cl ×4 at 0.4333 0.8016 0.0380
Cl ×4 at 0.7827 0.9606 0.8841
Cl ×4 at 0.9714 0.6651 0.5660
Cl ×4 at 0.5100 0.6302 0.8523
Cl ×4 at 0.8759 0.2099 0.5636
Cl ×4 at 0.9473 0.6276 0.2574
O ×4 at 0.1030 0.0774 0.6070
Volume 683.1 Å³ per formula unit, formation energy -0.958 eV/atom

Yb2PrDyS6
Space group P2_1/m (No. 11), 20 atoms in the conventional cell
Cell: a = 10.908 Å, b = 3.932 Å, c = 11.178 Å, β = 108.63 °
Yb ×2 at 0.3391 0.2500 0.9144
Yb ×2 at 0.0580 0.2500 0.1651
Pr ×2 at 0.4486 0.2500 0.3034
Dy ×2 at 0.1810 0.7500 0.5025
S ×2 at 0.3826 0.2500 0.5368
S ×2 at 0.4181 0.7500 0.0933
S ×2 at 0.8938 0.7500 0.0583
S ×2 at 0.3064 0.7500 0.7535
S ×2 at 0.0193 0.2500 0.3850
S ×2 at 0.2335 0.7500 0.2702
Volume 227.1 Å³ per formula unit, formation energy -2.279 eV/atom